## Crystal structures of Li2SnP4O12 (calculated, machine-learned potential, ±7 meV/atom)

1) P4/nbm, 216.0 Å³ per formula unit, energy above the lowest 14 meV/atom; a = 9.701 Å, c = 4.590 Å
   Li: 4 O at 2.12 Å
   Sn: 8 O at 2.53 Å
   P: 4 O at 1.48–1.61 Å
   O: 1 to 2 P at 1.48–1.61 Å, 0 to 1 Li at 2.12 Å, 0 to 1 Sn at 2.53 Å
2) P-1, 259.2 Å³ per formula unit, energy above the lowest 4 meV/atom; a = 7.220 Å, b = 8.809 Å, c = 9.161 Å, α = 117.0 °, β = 90.4 °, γ = 92.2 °
   Li: 3 to 4 O at 1.84–1.99 Å
   Sn: 4 O at 2.11–2.68 Å
   P: 4 O at 1.47–1.62 Å
   O: 1 to 2 P at 1.47–1.62 Å, 0 to 1 Sn at 2.11–2.68 Å, 0 to 2 Li at 1.84–1.99 Å
3) P2_1/c, 229.8 Å³ per formula unit, energy above the lowest 0 meV/atom; a = 9.421 Å, b = 10.098 Å, c = 9.666 Å, β = 91.0 °
   Li: 5 O at 1.95–2.36 Å
   Sn: 6 O at 2.25–2.69 Å
   P: 4 O at 1.48–1.62 Å
   O: 1 to 2 P at 1.48–1.62 Å, 0 to 2 Li at 1.95–2.36 Å, 0 to 1 Sn at 2.25–2.69 Å
4) P2_1/c, 270.9 Å³ per formula unit, energy above the lowest 24 meV/atom; a = 8.215 Å, b = 14.239 Å, c = 11.180 Å, β = 124.0 °
   Li: 3 to 4 O at 1.83–2.08 Å
   Sn: 3 O at 2.16–2.24 Å
   P: 4 O at 1.47–1.63 Å
   O: 1 to 2 P at 1.47–1.63 Å, 0 to 2 Li at 1.83–2.08 Å, 0 to 1 Sn at 2.16–2.24 Å

## Crystal structures of Li4SnP6O18

1) C2/c, 344.0 Å³ per formula unit, relative energy 5 meV/atom; a = 12.064 Å, b = 9.112 Å, c = 12.615 Å, β = 97.2 °
   Li: 4 O at 1.92–2.07 Å
   Sn: 4 O at 2.21–2.33 Å
   P: 4 O at 1.46–1.63 Å
   O: 1 to 2 P at 1.46–1.63 Å, 0 to 2 Li at 1.92–2.07 Å, 0 to 1 Sn at 2.21–2.33 Å

2) P1, 332.3 Å³ per formula unit, relative energy 0 meV/atom; a = 7.201 Å, b = 7.354 Å, c = 7.412 Å, α = 113.0 °, β = 106.0 °, γ = 98.5 °
   Li: 4 to 5 O at 1.96–2.49 Å
   Sn: 5 O at 2.25–2.81 Å
   P: 4 O at 1.47–1.62 Å
   O: 1 to 2 P at 1.47–1.62 Å, 0 to 1 Sn at 2.25–2.81 Å, 0 to 3 Li at 1.96–2.49 Å

## Crystal structures of Sn3P4O14

a) P2_1/c, 294.2 Å³ per formula unit, relative energy 0 meV/atom; a = 9.113 Å, b = 8.790 Å, c = 7.675 Å, β = 106.8 °
   Sn: 3 to 6 O at 2.00–2.18 Å
   P: 4 O at 1.50–1.62 Å
   O: 1 to 2 P at 1.50–1.62 Å, 0 to 1 Sn at 2.00–2.18 Å

b) P-1, 316.9 Å³ per formula unit, relative energy 15 meV/atom; a = 5.452 Å, b = 6.990 Å, c = 9.032 Å, α = 90.7 °, β = 96.6 °, γ = 111.8 °
   Sn: 5 to 6 O at 1.99–2.91 Å
   P: 4 O at 1.48–1.59 Å
   O: 1 to 2 P at 1.48–1.59 Å, 1 to 2 Sn at 1.99–2.91 Å

## Relaxed crystal structures (±0.05 eV per atom)

LiSnP4O12
Space group P2_1 (No. 4), 72 atoms in the conventional cell
Cell: a = 7.226 Å, b = 19.576 Å, c = 7.496 Å, β = 101.58 °
Li ×2 at 0.3903 0.6573 0.2083; neighbours 3 O at 1.85–1.95 Å
Li ×2 at 0.8082 0.7919 0.5060; neighbours 3 O at 1.81–1.83 Å
Sn ×2 at 0.5122 0.8883 0.9599; neighbours 6 O at 1.99–2.05 Å
Sn ×2 at 0.0849 0.6349 0.4989; neighbours 5 O at 2.16–2.83 Å
P ×2 at 0.7749 0.3608 0.4192; neighbours 4 O at 1.46–1.59 Å
P ×2 at 0.5228 0.1341 0.1675; neighbours 4 O at 1.47–1.61 Å
P ×2 at 0.7374 0.0068 0.2039; neighbours 4 O at 1.48–1.59 Å
P ×2 at 0.8296 0.4860 0.2358; neighbours 4 O at 1.46–1.60 Å
P ×2 at 0.8555 0.7814 0.0986; neighbours 4 O at 1.46–1.60 Å
P ×2 at 0.1583 0.1812 0.1979; neighbours 4 O at 1.47–1.60 Å
P ×2 at 0.7391 0.3040 0.7669; neighbours 4 O at 1.47–1.59 Å
P ×2 at 0.2103 0.5066 0.1610; neighbours 4 O at 1.47–1.60 Å
O ×2 at 0.6279 0.1504 0.3555; neighbours 1 P at 1.49 Å, 1 Sn at 2.16 Å
O ×2 at 0.6068 0.3417 0.2732; neighbours 1 P at 1.51 Å, 1 Sn at 2.01 Å
O ×2 at 0.9486 0.3222 0.4241; neighbours 1 P at 1.46 Å, 1 Li at 1.83 Å
O ×2 at 0.5446 0.1768 0.0121; neighbours 1 P at 1.47 Å, 1 Li at 1.85 Å
O ×2 at 0.8468 0.0272 0.3839; neighbours 1 P at 1.48 Å, 1 Sn at 2.30 Å
O ×2 at 0.7142 0.4514 0.0681; neighbours 1 P at 1.52 Å, 1 Sn at 2.03 Å
O ×2 at 0.8066 0.4410 0.4071; neighbours 2 P at 1.59 Å
O ×2 at 0.5686 0.0557 0.1263; neighbours 2 P at 1.57–1.61 Å
O ×2 at 0.8016 0.5582 0.2699; neighbours 1 P at 1.46 Å, 1 Sn at 2.83 Å
O ×2 at 0.6524 0.9356 0.1911; neighbours 1 P at 1.52 Å, 1 Sn at 2.04 Å
O ×2 at 0.7311 0.8264 0.9609; neighbours 1 P at 1.51 Å, 1 Sn at 1.99 Å
O ×2 at 0.7953 0.7660 0.2689; neighbours 1 P at 1.46 Å, 1 Li at 1.83 Å
O ×2 at 0.9853 0.1447 0.2269; neighbours 1 P at 1.49 Å, 1 Sn at 2.22 Å
O ×2 at 0.6086 0.3257 0.8880; neighbours 1 P at 1.50 Å, 1 Sn at 1.99 Å
O ×2 at 0.8659 0.0110 0.0547; neighbours 2 P at 1.59 Å
O ×2 at 0.0436 0.4685 0.2244; neighbours 2 P at 1.57–1.60 Å
O ×2 at 0.6948 0.6234 0.8290; neighbours 2 P at 1.59 Å
O ×2 at 0.2956 0.8587 0.3937; neighbours 2 P at 1.59 Å
O ×2 at 0.8985 0.7138 0.0017; neighbours 2 P at 1.57–1.60 Å
O ×2 at 0.0531 0.8212 0.1288; neighbours 2 P at 1.58–1.60 Å
O ×2 at 0.6265 0.9570 0.8064; neighbours 1 P at 1.51 Å, 1 Sn at 2.05 Å
O ×2 at 0.2484 0.5751 0.2414; neighbours 1 P at 1.47 Å, 1 Li at 1.95 Å, 1 Sn at 2.72 Å
O ×2 at 0.7210 0.2335 0.6993; neighbours 1 P at 1.47 Å, 1 Li at 1.89 Å
O ×2 at 0.2512 0.2312 0.3325; neighbours 1 P at 1.47 Å, 1 Li at 1.81 Å
Volume 259.7 Å³ per formula unit, formation energy -42.38 eV per formula unit

---

ErPt4In
Space group F-43m (No. 216), 24 atoms in the conventional cell
Cell: a = 7.503 Å
Er ×4 at 0.2500 0.2500 0.2500; neighbours 12 Pt at 3.11 Å, 4 In at 3.25 Å
In ×4 at 0.5000 0.5000 0.5000; neighbours 12 Pt at 3.11 Å, 4 Er at 3.25 Å
Pt ×16 at 0.6253 0.1253 0.3747; neighbours 6 Pt at 2.65 Å, 3 In at 3.11 Å, 3 Er at 3.11 Å
Volume 105.6 Å³ per formula unit, formation energy -4.85 eV per formula unit

---

CsNb6S8
Space group P-3 (No. 147), 15 atoms in the conventional cell
Cell: a = 9.716 Å, c = 3.371 Å
Cs ×1 at 0.0000 0.0000 0.5000; neighbours 12 S at 3.27–4.03 Å
Nb ×6 at 0.4858 0.3751 0.7486; neighbours 6 S at 2.46–2.65 Å, 2 Nb at 2.85 Å
S ×2 at 0.3333 0.6667 0.7510; neighbours 6 Nb at 2.61 Å
S ×6 at 0.3505 0.0607 0.7537; neighbours 4 Nb at 2.46–2.65 Å, 2 Cs at 3.27–4.03 Å
Volume 275.6 Å³ per formula unit, formation energy -20.23 eV per formula unit

---

Sr4Cl6O
Space group P6_3mc (No. 186), 22 atoms in the conventional cell
Cell: a = 9.406 Å, c = 7.162 Å
Sr ×6 at 0.3927 0.1963 0.3949; neighbours 1 O at 2.35 Å, 7 Cl at 2.95–3.26 Å
Sr ×2 at 0.6667 0.3333 0.8268; neighbours 1 O at 2.34 Å, 9 Cl at 2.96–3.62 Å
Cl ×6 at 0.7190 0.8595 0.2866; neighbours 4 Sr at 2.95–3.15 Å
Cl ×6 at 0.4667 0.9333 0.6067; neighbours 6 Sr at 2.96–3.62 Å
O ×2 at 0.3333 0.6667 0.9998; neighbours 4 Sr at 2.34 Å
Volume 274.3 Å³ per formula unit, formation energy -32.70 eV per formula unit

---

MgDyS3
Space group R-3 (No. 148), 30 atoms in the conventional cell
Cell: a = 6.743 Å, c = 17.077 Å
Dy ×6 at 0.6667 0.3333 0.6849; neighbours 6 S at 2.67–2.73 Å
Mg ×6 at 0.3333 0.6667 0.8167; neighbours 6 S at 2.52–2.67 Å
S ×18 at 0.6500 0.6830 0.9150; neighbours 2 Mg at 2.52–2.67 Å, 2 Dy at 2.67–2.73 Å
Volume 112.1 Å³ per formula unit, formation energy -7.78 eV per formula unit

---

P
Space group Pm (No. 6), 10 atoms in the conventional cell
Cell: a = 5.524 Å, b = 14.710 Å, c = 6.240 Å, β = 104.09 °
P ×2 at 0.1475 0.3832 0.6918; neighbours 3 P at 2.19–2.23 Å
P ×2 at 0.1671 0.4240 0.3568; neighbours 3 P at 2.20–2.24 Å
P ×1 at 0.2287 0.5000 0.9161; neighbours 3 P at 2.19–2.23 Å
P ×2 at 0.5463 0.6158 0.3283; neighbours 3 P at 2.19–2.23 Å
P ×2 at 0.7505 0.5773 0.6632; neighbours 3 P at 2.19–2.27 Å
P ×1 at 0.6192 0.5000 0.1216; neighbours 3 P at 2.23 Å
Volume 49.2 Å³ per formula unit, formation energy 0.13 eV per formula unit

---

Li11La12Fe3O28
Space group P4/mbm (No. 127), 108 atoms in the conventional cell
Cell: a = 13.122 Å, c = 7.480 Å
Li ×4 at 0.6206 0.8794 0.5000; neighbours 4 O at 1.95 Å
Li ×8 at 0.0971 0.5971 0.1569; neighbours 4 O at 1.82–1.90 Å
Li ×8 at 0.5754 0.0754 0.3496; neighbours 4 O at 1.86–1.92 Å
Li ×2 at 0.5000 0.5000 0.5000; neighbours 6 O at 1.85–2.25 Å
La ×16 at 0.5089 0.7003 0.2596; neighbours 9 O at 2.42–2.91 Å
La ×4 at 0.2200 0.2800 0.5000; neighbours 8 O at 2.41–2.71 Å
La ×4 at 0.2609 0.2391 0.0000; neighbours 8 O at 2.40–2.81 Å
Fe ×4 at 0.4143 0.9143 0.0000; neighbours 6 O at 2.00–2.11 Å
Fe ×2 at 0.5000 0.5000 0.0000; neighbours 6 O at 1.89–2.12 Å
O ×8 at 0.6208 0.6079 0.0000; neighbours 1 Fe at 2.12 Å, 5 La at 2.54–2.72 Å
O ×8 at 0.1195 0.1227 0.5000; neighbours 1 Li at 2.25 Å, 5 La at 2.45–2.67 Å
O ×8 at 0.3177 0.1823 0.7117; neighbours 2 Li at 1.86–1.95 Å, 4 La at 2.40–2.76 Å
O ×8 at 0.6790 0.0173 0.5000; neighbours 3 Li at 1.92–1.97 Å, 3 La at 2.42–2.71 Å
O ×4 at 0.5000 0.5000 0.7478; neighbours 1 Li at 1.85 Å, 1 Fe at 1.89 Å, 4 La at 2.63 Å
O ×8 at 0.4694 0.1890 0.0000; neighbours 2 Li at 1.90 Å, 1 Fe at 2.04 Å, 3 La at 2.44–2.81 Å
O ×4 at 0.5000 0.0000 0.1861; neighbours 4 Li at 1.82–1.86 Å, 2 Fe at 2.11 Å
O ×8 at 0.8418 0.6582 0.8026; neighbours 1 Li at 1.91 Å, 1 Fe at 2.00 Å, 4 La at 2.41–2.91 Å
Volume 643.9 Å³ per formula unit, formation energy -161.16 eV per formula unit

---

Dy2FeVO6
Space group P2_1/c (No. 14), 20 atoms in the conventional cell
Cell: a = 5.263 Å, b = 5.618 Å, c = 9.203 Å, β = 124.73 °
Dy ×4 at 0.2305 0.4293 0.7500; neighbours 9 O at 2.23–3.18 Å
V ×2 at 0.0000 0.0000 0.5000; neighbours 6 O at 1.98–2.04 Å
Fe ×2 at 0.5000 0.0000 0.0000; neighbours 6 O at 2.00–2.05 Å
O ×4 at 0.3596 0.0404 0.7478; neighbours 1 V at 1.98 Å, 1 Fe at 2.01 Å, 3 Dy at 2.23–3.18 Å
O ×4 at 0.1333 0.1934 0.9418; neighbours 1 Fe at 2.00 Å, 1 V at 2.04 Å, 3 Dy at 2.27–2.67 Å
O ×4 at 0.2507 0.8071 0.4439; neighbours 1 V at 1.99 Å, 1 Fe at 2.05 Å, 3 Dy at 2.27–2.66 Å
Volume 111.8 Å³ per formula unit, formation energy -30.64 eV per formula unit

## Relaxed crystal structures (±0.7 kcal/mol per atom)

Li3Sn2P7O21
Space group P-1 (No. 2), 66 atoms in the conventional cell
Cell: a = 6.910 Å, b = 7.286 Å, c = 19.597 Å, α = 93.06 °, β = 95.04 °, γ = 116.95 °
Li ×2 at 0.2773 0.7666 0.7647
Li ×2 at 0.5372 0.2956 0.5977
Li ×2 at 0.6909 0.7592 0.9118
Sn ×2 at 0.6275 0.8267 0.6195
Sn ×2 at 0.3752 0.1472 0.8948
P ×2 at 0.2288 0.6449 0.9249
P ×2 at 0.1801 0.7887 0.4789
P ×2 at 0.0980 0.7643 0.0513
P ×2 at 0.9970 0.3861 0.3948
P ×2 at 0.0275 0.1445 0.7498
P ×2 at 0.3673 0.7987 0.2610
P ×2 at 0.4788 0.4927 0.7769
O ×2 at 0.0819 0.7104 0.9696
O ×2 at 0.0992 0.7826 0.5520
O ×2 at 0.1801 0.6760 0.8526
O ×2 at 0.1528 0.6782 0.6696
O ×2 at 0.1395 0.4034 0.9348
O ×2 at 0.8922 0.0315 0.9357
O ×2 at 0.9922 0.5839 0.4342
O ×2 at 0.1694 0.9699 0.4501
O ×2 at 0.1231 0.7465 0.2347
O ×2 at 0.4598 0.7488 0.9577
O ×2 at 0.0734 0.0591 0.8118
O ×2 at 0.2474 0.3372 0.7341
O ×2 at 0.3893 0.7773 0.4843
O ×2 at 0.2612 0.7108 0.0879
O ×2 at 0.2292 0.4269 0.3927
O ×2 at 0.4835 0.4552 0.8515
O ×2 at 0.4149 0.8740 0.3363
O ×2 at 0.5245 0.9288 0.2149
O ×2 at 0.0671 0.9937 0.3159
O ×2 at 0.5349 0.7043 0.7607
O ×2 at 0.3565 0.5757 0.2560
Volume 435.6 Å³ per formula unit, formation energy -1783 kcal/mol

LiSnPO4
Space group P2_1/c (No. 14), 84 atoms in the conventional cell
Cell: a = 9.422 Å, b = 7.094 Å, c = 18.817 Å, β = 119.84 °
Li ×4 at 0.3573 0.4679 0.5735
Li ×4 at 0.6507 0.5829 0.9107
Li ×4 at 0.9995 0.2883 0.2452
Sn ×4 at 0.6643 0.6816 0.1086
Sn ×4 at 0.3053 0.7672 0.7117
Sn ×4 at 0.0775 0.7488 0.4454
P ×4 at 0.6540 0.1778 0.0877
P ×4 at 0.3277 0.2962 0.7266
P ×4 at 0.0605 0.2288 0.4359
O ×4 at 0.3281 0.0241 0.8803
O ×4 at 0.1218 0.7798 0.5829
O ×4 at 0.5088 0.7467 0.9262
O ×4 at 0.8029 0.6897 0.2466
O ×4 at 0.1417 0.3995 0.4881
O ×4 at 0.3229 0.4676 0.6754
O ×4 at 0.4933 0.2999 0.8110
O ×4 at 0.8043 0.2942 0.1474
O ×4 at 0.1532 0.0509 0.4837
O ×4 at 0.6617 0.1855 0.0060
O ×4 at 0.0584 0.2301 0.3536
O ×4 at 0.3146 0.1174 0.6797
Volume 90.9 Å³ per formula unit, formation energy -365 kcal/mol

LiSnPO4
Space group Pbca (No. 61), 56 atoms in the conventional cell
Cell: a = 6.922 Å, b = 7.341 Å, c = 14.380 Å
Li ×8 at 0.2185 0.6057 0.2404
Sn ×8 at 0.4007 0.7012 0.5732
P ×8 at 0.9469 0.6242 0.6330
O ×8 at 0.6591 0.3852 0.0386
O ×8 at 0.3081 0.6638 0.7884
O ×8 at 0.4611 0.5643 0.1555
O ×8 at 0.1099 0.7676 0.6251
Volume 91.3 Å³ per formula unit, formation energy -372 kcal/mol

LiSn2P3O12
Space group P-1 (No. 2), 36 atoms in the conventional cell
Cell: a = 8.325 Å, b = 8.329 Å, c = 8.966 Å, α = 90.31 °, β = 117.65 °, γ = 119.46 °
Li ×2 at 0.6158 0.9289 0.8678
Sn ×2 at 0.2931 0.6443 0.9490
Sn ×2 at 0.7130 0.8481 0.5692
P ×2 at 0.2145 0.9636 0.7562
P ×2 at 0.4947 0.5354 0.7470
P ×2 at 0.7846 0.2473 0.7469
O ×2 at 0.2882 0.8225 0.7923
O ×2 at 0.9940 0.8727 0.7356
O ×2 at 0.6676 0.5054 0.8803
O ×2 at 0.6157 0.7445 0.7399
O ×2 at 0.9711 0.4574 0.8087
O ×2 at 0.3367 0.5093 0.8008
O ×2 at 0.7240 0.1992 0.8889
O ×2 at 0.3768 0.1439 0.9214
O ×2 at 0.7901 0.9845 0.4057
O ×2 at 0.8475 0.1092 0.7252
O ×2 at 0.3665 0.3980 0.5640
O ×2 at 0.4104 0.7906 0.4259
Volume 228.5 Å³ per formula unit, formation energy -991 kcal/mol

## Crystal structures of MgSnP2O7 (±1.7 kcal/mol)

A) P-1, 136.3 Å³ per formula unit, energy above the lowest 7.4 kcal/mol; a = 6.561 Å, b = 6.816 Å, c = 6.996 Å, α = 76.4 °, β = 63.8 °, γ = 82.3 °
   Mg: 5 O at 1.96–2.27 Å
   Sn: 5 O at 2.17–2.50 Å
   P: 4 O at 1.51–1.63 Å
   O: 1 to 2 P at 1.51–1.63 Å, 0 to 2 Mg at 1.96–2.27 Å, 0 to 2 Sn at 2.17–2.50 Å

B) P2_1/c, 140.4 Å³ per formula unit, energy above the lowest 0.0 kcal/mol; a = 6.952 Å, b = 9.326 Å, c = 9.210 Å, β = 109.8 °
   Mg: 5 O at 1.99–2.14 Å
   Sn: 5 O at 2.20–2.85 Å
   P: 4 O at 1.50–1.59 Å
   O: 1 to 2 P at 1.50–1.59 Å, 0 to 1 Mg at 1.99–2.14 Å, 0 to 1 Sn at 2.20–2.85 Å

C) P-1, 132.2 Å³ per formula unit, energy above the lowest 3.7 kcal/mol; a = 6.567 Å, b = 6.578 Å, c = 6.762 Å, α = 83.9 °, β = 88.4 °, γ = 65.5 °
   Mg: 5 O at 2.00–2.15 Å
   Sn: 5 O at 2.10–2.64 Å
   P: 4 O at 1.50–1.61 Å
   O: 1 to 2 P at 1.50–1.61 Å, 0 to 2 Mg at 2.00–2.15 Å, 0 to 1 Sn at 2.10–2.64 Å